Crystal structures of Pm3Hf (calculated, machine-learned potential, ±7 meV/atom)

A) Pm-3m, 116.1 Å³ per formula unit, energy above the lowest 2 meV/atom
   Pm: 14 Pm at 3.45–4.88 Å, 4 Hf at 3.45 Å
   Hf: 12 Pm at 3.45 Å
B) I4/mmm, 116.0 Å³ per formula unit, energy above the lowest 0 meV/atom
   Pm: 14 Pm at 3.44–4.89 Å, 4 Hf at 3.44 Å
   Pm: 12 Pm at 3.44–4.89 Å, 4 Hf at 3.46 Å
   Hf: 12 Pm at 3.44 Å